Relaxed crystal structure (computed, machine-learned potential, ±0.05 eV per atom)

### La2CuGe6
Space group Cm (No. 8), 18 atoms in the conventional cell
Cell: a = 21.835 Å, b = 4.066 Å, c = 4.298 Å, β = 90.78 °
La ×2 at 0.4984 0.5000 0.0195; neighbours 10 Ge at 3.11–3.35 Å, 6 La at 4.07–4.30 Å
La ×2 at 0.3301 0.0000 0.0081; neighbours 4 Cu at 3.12–3.32 Å, 10 Ge at 3.14–3.53 Å, 6 La at 4.07–4.30 Å
Cu ×2 at 0.2718 0.5000 0.5394; neighbours 5 Ge at 2.40–2.53 Å, 4 La at 3.12–3.32 Å
Ge ×2 at 0.2154 0.5000 0.0200; neighbours 2 Cu at 2.42–2.53 Å, 3 Ge at 2.46–2.69 Å, 2 La at 3.23 Å
Ge ×2 at 0.1042 0.5000 0.9233; neighbours 3 Ge at 2.46–2.63 Å, 2 La at 3.11 Å
Ge ×2 at 0.4501 0.0000 0.5183; neighbours 2 Ge at 2.53 Å, 6 La at 3.13–3.40 Å
Ge ×2 at 0.3814 0.5000 0.5073; neighbours 1 Cu at 2.40 Å, 2 Ge at 2.53 Å, 6 La at 3.15–3.35 Å
Ge ×2 at 0.1037 0.0000 0.5358; neighbours 3 Ge at 2.45–2.63 Å, 2 La at 3.12–3.17 Å
Ge ×2 at 0.2138 0.0000 0.4283; neighbours 2 Cu at 2.44 Å, 3 Ge at 2.45–2.69 Å, 2 La at 3.14–3.53 Å
Volume 190.8 Å³ per formula unit, formation energy -4.64 eV per formula unit

* * *

Relaxed crystal structures (±0.05 eV/atom)

### LaMnCuGe2
Space group I-4m2 (No. 119), 10 atoms in the conventional cell
Cell: a = 4.197 Å, c = 10.607 Å
La ×2 at 0.5000 0.5000 0.5000; neighbours 10 Ge at 3.23–4.02 Å, 4 Cu at 3.38 Å, 4 Mn at 3.38 Å, 4 La at 4.20 Å
Mn ×2 at 0.0000 0.5000 0.7500; neighbours 4 Ge at 2.51 Å, 4 Cu at 2.97 Å, 4 La at 3.38 Å
Cu ×2 at 0.5000 0.0000 0.7500; neighbours 4 Ge at 2.51 Å, 4 Mn at 2.97 Å, 4 La at 3.38 Å
Ge ×4 at 0.0000 0.0000 0.6207; neighbours 2 Cu at 2.51 Å, 2 Mn at 2.51 Å, 1 Ge at 2.56 Å, 5 La at 3.23–4.02 Å
Volume 93.4 Å³ per formula unit, formation energy -0.598 eV/atom

### La2Mn3CuGe4
Space group P-4m2 (No. 115), 10 atoms in the conventional cell
Cell: a = 4.189 Å, c = 10.795 Å
La ×2 at 0.0000 0.5000 0.2548; neighbours 9 Ge at 3.23–4.01 Å, 6 Mn at 3.38–3.46 Å, 2 Cu at 3.38 Å, 4 La at 4.19 Å
Mn ×1 at 0.5000 0.5000 0.0000; neighbours 4 Ge at 2.55 Å, 4 Mn at 2.96 Å, 4 La at 3.46 Å
Mn ×1 at 0.5000 0.5000 0.5000; neighbours 4 Ge at 2.50 Å, 4 Cu at 2.96 Å, 4 La at 3.38 Å
Mn ×1 at 0.0000 0.0000 0.0000; neighbours 4 Ge at 2.55 Å, 4 Mn at 2.96 Å, 4 La at 3.46 Å
Cu ×1 at 0.0000 0.0000 0.5000; neighbours 4 Ge at 2.50 Å, 4 Mn at 2.96 Å, 4 La at 3.38 Å
Ge ×2 at 0.5000 0.0000 0.3738; neighbours 2 Mn at 2.50 Å, 2 Cu at 2.50 Å, 1 Ge at 2.59 Å, 5 La at 3.23–4.01 Å
Ge ×2 at 0.0000 0.5000 0.8660; neighbours 4 Mn at 2.55 Å, 1 Ge at 2.59 Å, 4 La at 3.24 Å
Volume 189.4 Å³ per formula unit, formation energy -0.607 eV/atom

### Li2Cu3Ge
Space group R-3m (No. 166), 18 atoms in the conventional cell
Cell: a = 4.979 Å, c = 11.708 Å
Li ×6 at 0.6667 0.3333 0.7063; neighbours 9 Cu at 2.81–2.90 Å, 3 Ge at 2.91 Å, 4 Li at 2.98–3.02 Å
Cu ×9 at 0.6667 0.8333 0.8333; neighbours 2 Ge at 2.42 Å, 4 Cu at 2.49 Å, 6 Li at 2.81–2.90 Å
Ge ×3 at 0.0000 0.0000 0.0000; neighbours 6 Cu at 2.42 Å, 6 Li at 2.91 Å
Volume 83.8 Å³ per formula unit, formation energy -0.164 eV/atom